Crystal structures (computed, ±0.03 eV/atom)

BaSrCaWO6
Space group Cm (No. 8), 20 atoms in the conventional cell
Cell: a = 10.072 Å, b = 5.840 Å, c = 5.896 Å, β = 125.16 °
Ba ×2 at 0.2486 0.0000 0.2466; neighbours 12 O at 2.63–3.28 Å
Sr ×2 at 0.2511 0.5000 0.7638; neighbours 12 O at 2.54–3.37 Å
Ca ×2 at 0.9984 0.0000 0.4995; neighbours 6 O at 2.27–2.29 Å
W ×2 at 0.9998 0.5000 0.9994; neighbours 6 O at 1.91–1.93 Å
O ×4 at 0.4623 0.7601 0.1788; neighbours 1 W at 1.92 Å, 1 Ca at 2.29 Å, 2 Sr at 2.61–3.28 Å, 2 Ba at 2.78–3.07 Å
O ×4 at 0.0399 0.2765 0.8050; neighbours 1 W at 1.93 Å, 1 Ca at 2.27 Å, 2 Sr at 2.62–3.21 Å, 2 Ba at 2.74–3.17 Å
O ×2 at 0.7254 0.0000 0.3088; neighbours 1 W at 1.93 Å, 1 Ca at 2.29 Å, 2 Sr at 2.54–3.37 Å, 2 Ba at 2.97 Å
O ×2 at 0.7723 0.5000 0.7144; neighbours 1 W at 1.91 Å, 1 Ca at 2.28 Å, 2 Ba at 2.63–3.28 Å, 2 Sr at 2.95 Å
Volume 141.8 Å³ per formula unit, formation energy -3.069 eV/atom

BaSrCaWO6
Space group P-1 (No. 2), 20 atoms in the conventional cell
Cell: a = 5.841 Å, b = 5.969 Å, c = 8.431 Å, α = 89.46 °, β = 88.78 °, γ = 89.99 °
Ba ×2 at 0.9969 0.9609 0.7508; neighbours 10 O at 2.59–3.34 Å
Sr ×1 at 0.0000 0.5000 0.0000; neighbours 6 O at 2.39–2.48 Å
Sr ×1 at 0.5000 0.0000 0.5000; neighbours 6 O at 2.41–2.46 Å
Ca ×2 at 0.5130 0.4594 0.7525; neighbours 7 O at 2.36–3.03 Å
W ×1 at 0.5000 0.0000 0.0000; neighbours 6 O at 1.91–1.95 Å
W ×1 at 0.0000 0.5000 0.5000; neighbours 6 O at 1.91–1.95 Å
O ×2 at 0.2218 0.8347 0.0213; neighbours 1 W at 1.91 Å, 1 Sr at 2.39 Å, 2 Ba at 2.60–2.75 Å, 1 Ca at 3.03 Å
O ×2 at 0.2619 0.3259 0.4316; neighbours 1 W at 1.93 Å, 1 Ca at 2.38 Å, 1 Sr at 2.46 Å, 1 Ba at 2.78 Å
O ×2 at 0.3443 0.2748 0.0640; neighbours 1 W at 1.95 Å, 2 Ca at 2.39–2.99 Å, 1 Sr at 2.48 Å, 1 Ba at 2.87 Å
O ×2 at 0.1741 0.7637 0.4540; neighbours 1 W at 1.91 Å, 1 Sr at 2.41 Å, 2 Ba at 2.59–2.94 Å, 1 Ca at 2.84 Å
O ×2 at 0.4373 0.0715 0.7819; neighbours 1 W at 1.93 Å, 1 Ca at 2.37 Å, 1 Sr at 2.44 Å, 2 Ba at 2.67–3.34 Å
O ×2 at 0.1161 0.5033 0.7154; neighbours 1 W at 1.95 Å, 1 Ca at 2.36 Å, 1 Sr at 2.48 Å, 2 Ba at 2.84–3.32 Å
Volume 146.9 Å³ per formula unit, formation energy -2.970 eV/atom

BaSrCaWO6
Space group P1 (No. 1), 40 atoms in the conventional cell
Cell: a = 8.369 Å, b = 8.372 Å, c = 8.373 Å, α = 90.87 °, β = 90.13 °, γ = 90.81 °
Ba ×1 at 0.0038 0.9977 0.9816; neighbours 12 O at 2.66–3.60 Å
Ba ×1 at 0.4991 0.4955 0.5080; neighbours 12 O at 2.60–3.31 Å
Ba ×1 at 0.0197 0.0006 0.4831; neighbours 11 O at 2.57–3.45 Å
Ba ×1 at 0.4969 0.9916 0.0206; neighbours 10 O at 2.58–3.58 Å
Sr ×1 at 0.2553 0.2595 0.7550; neighbours 6 O at 2.39–2.52 Å
Sr ×1 at 0.2542 0.7424 0.2454; neighbours 6 O at 2.35–2.50 Å
Sr ×1 at 0.7483 0.7492 0.7410; neighbours 6 O at 2.39–2.53 Å
Sr ×1 at 0.7497 0.2442 0.2506; neighbours 6 O at 2.38–2.51 Å
Ca ×1 at 0.4938 0.0028 0.5570; neighbours 6 O at 2.35–2.58 Å
Ca ×1 at 0.5602 0.4975 0.0043; neighbours 7 O at 2.35–3.06 Å
Ca ×1 at 0.9993 0.5006 0.4736; neighbours 6 O at 2.35–2.48 Å
Ca ×1 at 0.9957 0.5019 0.9383; neighbours 7 O at 2.33–3.06 Å
W ×1 at 0.7529 0.7389 0.2544; neighbours 6 O at 1.91–2.00 Å
W ×1 at 0.7512 0.2534 0.7455; neighbours 6 O at 1.89–1.95 Å
W ×1 at 0.2446 0.2634 0.2501; neighbours 6 O at 1.89–2.00 Å
W ×1 at 0.2485 0.7441 0.7482; neighbours 6 O at 1.91–1.98 Å
O ×1 at 0.7721 0.9585 0.1952; neighbours 1 W at 1.92 Å, 1 Sr at 2.44 Å, 3 Ba at 2.66–3.19 Å
O ×1 at 0.6966 0.0322 0.7890; neighbours 1 W at 1.94 Å, 1 Sr at 2.44 Å, 1 Ca at 2.58 Å, 2 Ba at 2.59–3.05 Å
O ×1 at 0.2306 0.0358 0.2051; neighbours 1 W at 1.94 Å, 1 Sr at 2.50 Å, 3 Ba at 2.68–2.94 Å
O ×1 at 0.2999 0.9740 0.7839; neighbours 1 W at 1.98 Å, 1 Sr at 2.44 Å, 1 Ca at 2.51 Å, 3 Ba at 2.58–3.45 Å
O ×1 at 0.8012 0.6778 0.0286; neighbours 1 W at 2.00 Å, 2 Ca at 2.33–2.51 Å, 1 Sr at 2.53 Å, 1 Ba at 3.18 Å
O ×1 at 0.1907 0.7212 0.9671; neighbours 1 W at 1.91 Å, 1 Sr at 2.39 Å, 1 Ca at 2.45 Å, 2 Ba at 2.81–3.42 Å
O ×1 at 0.7846 0.3074 0.9706; neighbours 1 W at 1.95 Å, 2 Ca at 2.40–2.49 Å, 1 Sr at 2.43 Å, 2 Ba at 3.20–3.58 Å
O ×1 at 0.1711 0.3060 0.0390; neighbours 1 W at 1.91 Å, 1 Ca at 2.38 Å, 1 Sr at 2.51 Å, 1 Ba at 2.95 Å
O ×1 at 0.9725 0.7349 0.3158; neighbours 1 W at 1.91 Å, 1 Ca at 2.39 Å, 1 Sr at 2.43 Å, 2 Ba at 2.63–3.59 Å
O ×1 at 0.0254 0.2611 0.3256; neighbours 1 W at 1.94 Å, 1 Ca at 2.35 Å, 1 Sr at 2.39 Å, 2 Ba at 2.57–3.60 Å
O ×1 at 0.0285 0.8024 0.7162; neighbours 1 W at 1.93 Å, 1 Sr at 2.39 Å, 2 Ba at 2.58–2.75 Å
O ×1 at 0.9695 0.1988 0.7309; neighbours 1 W at 1.89 Å, 1 Sr at 2.45 Å, 2 Ba at 2.67–2.73 Å, 1 Ca at 3.06 Å
O ×1 at 0.7486 0.5211 0.3182; neighbours 1 W at 1.91 Å, 1 Sr at 2.38 Å, 2 Ca at 2.48–3.06 Å, 1 Ba at 2.64 Å
O ×1 at 0.8134 0.4707 0.6926; neighbours 1 W at 1.94 Å, 2 Ca at 2.42–2.57 Å, 1 Sr at 2.43 Å, 1 Ba at 3.06 Å
O ×1 at 0.2449 0.4757 0.3288; neighbours 1 W at 1.89 Å, 1 Sr at 2.35 Å, 1 Ca at 2.40 Å, 1 Ba at 2.60 Å
O ×1 at 0.1848 0.5303 0.6961; neighbours 1 W at 1.91 Å, 1 Sr at 2.41 Å, 2 Ca at 2.43–2.59 Å, 1 Ba at 3.08 Å
O ×1 at 0.6811 0.8078 0.4614; neighbours 1 W at 1.92 Å, 1 Ca at 2.41 Å, 1 Sr at 2.47 Å, 2 Ba at 3.04–3.24 Å
O ×1 at 0.3060 0.7875 0.5320; neighbours 1 W at 1.91 Å, 1 Ca at 2.38 Å, 1 Sr at 2.46 Å, 2 Ba at 2.95–3.04 Å
O ×1 at 0.6942 0.2076 0.5313; neighbours 1 W at 1.89 Å, 1 Ca at 2.39 Å, 1 Sr at 2.42 Å, 2 Ba at 2.94–3.27 Å
O ×1 at 0.3174 0.1975 0.4660; neighbours 1 W at 2.00 Å, 1 Ca at 2.35 Å, 1 Sr at 2.52 Å, 2 Ba at 2.92–2.97 Å
O ×1 at 0.5339 0.7167 0.1849; neighbours 1 W at 1.93 Å, 1 Ca at 2.37 Å, 1 Sr at 2.41 Å, 2 Ba at 2.72–3.31 Å
O ×1 at 0.4618 0.2857 0.1794; neighbours 1 W at 1.92 Å, 1 Ca at 2.45 Å, 1 Sr at 2.51 Å, 2 Ba at 2.80–3.25 Å
O ×1 at 0.4643 0.6858 0.7998; neighbours 1 W at 1.93 Å, 1 Sr at 2.48 Å, 1 Ca at 2.48 Å, 2 Ba at 2.91–3.14 Å
O ×1 at 0.5338 0.3200 0.7857; neighbours 1 W at 1.94 Å, 1 Ca at 2.35 Å, 1 Sr at 2.39 Å, 2 Ba at 2.79–3.42 Å
Volume 146.6 Å³ per formula unit, formation energy -2.984 eV/atom

Ba8SrCa3W4O24
Space group P-1 (No. 2), 40 atoms in the conventional cell
Cell: a = 5.913 Å, b = 10.266 Å, c = 10.353 Å, α = 99.09 °, β = 90.04 °, γ = 106.73 °
Ba ×2 at 0.5648 0.1290 0.1947; neighbours 12 O at 2.76–3.41 Å
Ba ×2 at 0.8074 0.6207 0.9360; neighbours 12 O at 2.73–3.29 Å
Ba ×2 at 0.0658 0.1252 0.6825; neighbours 12 O at 2.72–3.34 Å
Ba ×2 at 0.3136 0.6248 0.4377; neighbours 12 O at 2.72–3.22 Å
Sr ×1 at 0.0000 0.0000 0.0000; neighbours 6 O at 2.36–2.39 Å
Ca ×2 at 0.2481 0.4991 0.7513; neighbours 6 O at 2.27–2.30 Å
Ca ×1 at 0.5000 0.0000 0.5000; neighbours 6 O at 2.28–2.30 Å
W ×2 at 0.1258 0.2529 0.3781; neighbours 6 O at 1.91–1.93 Å
W ×2 at 0.3705 0.7484 0.1266; neighbours 6 O at 1.90–1.94 Å
O ×2 at 0.0809 0.6471 0.6696; neighbours 1 W at 1.92 Å, 1 Ca at 2.30 Å, 4 Ba at 2.78–3.21 Å
O ×2 at 0.3292 0.1493 0.4258; neighbours 1 W at 1.93 Å, 1 Ca at 2.28 Å, 4 Ba at 2.78–3.14 Å
O ×2 at 0.5901 0.6534 0.1715; neighbours 1 W at 1.93 Å, 1 Ca at 2.29 Å, 4 Ba at 2.77–3.22 Å
O ×2 at 0.8604 0.1659 0.9143; neighbours 1 W at 1.90 Å, 1 Sr at 2.38 Å, 4 Ba at 2.72–3.41 Å
O ×2 at 0.8103 0.6346 0.4518; neighbours 1 W at 1.92 Å, 1 Ca at 2.29 Å, 4 Ba at 2.91–3.01 Å
O ×2 at 0.0617 0.1385 0.2097; neighbours 1 W at 1.91 Å, 1 Sr at 2.36 Å, 4 Ba at 2.91–3.01 Å
O ×2 at 0.3103 0.6328 0.9555; neighbours 1 W at 1.94 Å, 1 Ca at 2.30 Å, 4 Ba at 2.90–3.02 Å
O ×2 at 0.5617 0.1353 0.7039; neighbours 1 W at 1.93 Å, 1 Ca at 2.30 Å, 4 Ba at 2.91–3.02 Å
O ×2 at 0.1393 0.8746 0.5567; neighbours 1 W at 1.93 Å, 1 Ca at 2.28 Å, 4 Ba at 2.76–3.12 Å
O ×2 at 0.3902 0.3772 0.3109; neighbours 1 W at 1.92 Å, 1 Ca at 2.30 Å, 4 Ba at 2.82–3.14 Å
O ×2 at 0.6101 0.8817 0.0553; neighbours 1 W at 1.91 Å, 1 Sr at 2.39 Å, 4 Ba at 2.76–3.34 Å
O ×2 at 0.8783 0.3851 0.8035; neighbours 1 W at 1.93 Å, 1 Ca at 2.27 Å, 4 Ba at 2.72–3.29 Å
Volume 593.6 Å³ per formula unit, formation energy -3.072 eV/atom

Ba3SrCa2W2O12
Space group P1 (No. 1), 20 atoms in the conventional cell
Cell: a = 5.873 Å, b = 5.898 Å, c = 10.121 Å, α = 89.79 °, β = 73.30 °, γ = 60.32 °
Ba ×1 at 0.7472 0.6253 0.8758; neighbours 12 O at 2.68–3.26 Å
Ba ×1 at 0.7509 0.1244 0.3754; neighbours 12 O at 2.72–3.20 Å
Ba ×1 at 0.2499 0.3762 0.1260; neighbours 12 O at 2.73–3.19 Å
Sr ×1 at 0.2626 0.8745 0.6211; neighbours 12 O at 2.57–3.37 Å
Ca ×1 at 0.0001 0.0006 0.9979; neighbours 6 O at 2.28 Å
Ca ×1 at 0.0005 0.4993 0.5031; neighbours 6 O at 2.27–2.29 Å
W ×1 at 0.4985 0.7501 0.2525; neighbours 6 O at 1.91 Å
W ×1 at 0.5011 0.2499 0.7476; neighbours 6 O at 1.91 Å
O ×1 at 0.2976 0.5930 0.8630; neighbours 1 W at 1.93 Å, 1 Ca at 2.28 Å, 3 Ba at 2.78–3.11 Å, 1 Sr at 2.95 Å
O ×1 at 0.2891 0.0901 0.3704; neighbours 1 W at 1.92 Å, 1 Ca at 2.27 Å, 1 Sr at 2.83 Å, 3 Ba at 2.83–3.05 Å
O ×1 at 0.7138 0.4079 0.1353; neighbours 1 W at 1.93 Å, 1 Ca at 2.28 Å, 4 Ba at 2.85–3.03 Å
O ×1 at 0.6847 0.9091 0.6323; neighbours 1 W at 1.93 Å, 1 Ca at 2.28 Å, 2 Sr at 2.62–3.27 Å, 2 Ba at 2.90–2.98 Å
O ×1 at 0.3019 0.4206 0.6216; neighbours 1 W at 1.92 Å, 1 Ca at 2.28 Å, 2 Sr at 2.57–3.34 Å, 2 Ba at 2.81–3.16 Å
O ×1 at 0.2914 0.8940 0.1261; neighbours 1 W at 1.92 Å, 1 Ca at 2.28 Å, 4 Ba at 2.73–3.18 Å
O ×1 at 0.6937 0.1060 0.8788; neighbours 1 W at 1.91 Å, 1 Ca at 2.28 Å, 3 Ba at 2.69–3.23 Å, 1 Sr at 3.21 Å
O ×1 at 0.6986 0.6098 0.3813; neighbours 1 W at 1.92 Å, 1 Ca at 2.28 Å, 1 Sr at 2.72 Å, 3 Ba at 2.72–3.20 Å
O ×1 at 0.7986 0.3007 0.6458; neighbours 1 W at 1.92 Å, 1 Ca at 2.29 Å, 2 Sr at 2.58–3.37 Å, 2 Ba at 2.87–3.07 Å
O ×1 at 0.7656 0.8373 0.1477; neighbours 1 W at 1.92 Å, 1 Ca at 2.29 Å, 4 Ba at 2.74–3.19 Å
O ×1 at 0.2231 0.1696 0.8456; neighbours 1 W at 1.92 Å, 1 Ca at 2.28 Å, 3 Ba at 2.68–3.26 Å, 1 Sr at 2.75 Å
O ×1 at 0.2311 0.6614 0.3528; neighbours 1 W at 1.91 Å, 1 Ca at 2.27 Å, 3 Ba at 2.73–3.20 Å, 1 Sr at 3.09 Å
Volume 287.7 Å³ per formula unit, formation energy -3.080 eV/atom

BaCaTbTiO6
Space group F-43m (No. 216), 40 atoms in the conventional cell
Cell: a = 8.148 Å
Ba ×4 at 0.2500 0.7500 0.7500; neighbours 12 O at 2.88 Å
Ca ×4 at 0.2500 0.7500 0.2500; neighbours 12 O at 2.88 Å
Tb ×4 at 0.5000 0.5000 0.5000; neighbours 6 O at 2.12 Å
Ti ×4 at 0.5000 0.5000 0.0000; neighbours 6 O at 1.95 Å
O ×24 at 0.2605 0.5000 0.0000; neighbours 1 Ti at 1.95 Å, 1 Tb at 2.12 Å, 2 Ca at 2.88 Å, 2 Ba at 2.88 Å
Volume 135.3 Å³ per formula unit, formation energy -3.294 eV/atom